Polymorphs of NdN3O15 (computed, ±3 kcal/mol)

a) P-1, 284.8 Å³ per formula unit, relative energy 14.6 kcal/mol
   Nd: 9 O at 2.38–3.00 Å
   N: 3 O at 1.19–1.31 Å
   O: 0 to 1 N at 1.19–1.31 Å, 0 to 2 O at 1.21–1.29 Å, 0 to 2 Nd at 2.38–3.00 Å

b) P-1, 282.0 Å³ per formula unit, relative energy 0.0 kcal/mol
   Nd: 9 O at 2.41–2.67 Å
   N: 3 O at 1.19–1.32 Å
   O: 0 to 1 N at 1.19–1.32 Å, 0 to 2 O at 1.21–1.29 Å, 0 to 2 Nd at 2.41–2.67 Å

Bond lengths by coordination number

| bond | neighbours | average length, median (Å) | average length, middle 80% (Å) | crystals | example |
| --- | --- | --- | --- | --- | --- |
| Nd–N | 6 | 2.55 | 2.46–2.57 | 5 | CeNdN2 |
| Nd–N | 8 | 2.60 | 2.57–2.64 | 5 | Nd3AlSi5N10O |

Lowest-energy products of mixtures of solids, 0 K

NdN + P3N5: no products of lower energy found
3 SnBr4 + 4 Y ⟶ 3 Sn + 4 YBr3   -23.04 ± 0.4 eV
EuBr2 + Cd: no products of lower energy found

Polymorphs of NaNdS2 (±0.6 kcal/mol)

1) I4_1/amd, 93.8 Å³ per formula unit, relative energy 1.3 kcal/mol; a = 5.649 Å, c = 11.761 Å; origin choice 2
   Na (0.000, 0.750, 0.625): 6 S at 2.83–3.09 Å
   Nd (0.500, 0.750, 0.375): 6 S at 2.79–2.83 Å
   S (0.500, 0.250, 0.863): 3 Nd at 2.79–2.83 Å, 3 Na at 2.83–3.09 Å

2) R-3m, 94.8 Å³ per formula unit, relative energy 0.0 kcal/mol; a = 4.081 Å, c = 19.717 Å
   Na (0.333, 0.667, 0.167): 6 S at 2.93 Å
   Nd (0.000, 0.000, 0.000): 6 S at 2.81 Å
   S (0.667, 0.333, 0.078): 3 Nd at 2.81 Å, 3 Na at 2.93 Å

3) P4/mmm, 91.3 Å³ per formula unit, relative energy 8.6 kcal/mol; a = 4.071 Å, c = 5.509 Å
   Na (0.000, 0.000, 0.000): 6 S at 2.75–2.88 Å
   Nd (0.500, 0.500, 0.500): 6 S at 2.75–2.88 Å
   S (0.000, 0.000, 0.500): 2 Na at 2.75 Å, 4 Nd at 2.88 Å
   S (0.500, 0.500, 0.000): 2 Nd at 2.75 Å, 4 Na at 2.88 Å

Crystal structures (±0.7 kcal/mol per atom)

Na3NdV2O8
Space group C2/c (No. 15), 168 atoms in the conventional cell
Cell: a = 29.161 Å, b = 5.545 Å, c = 14.041 Å, β = 91.04 °
Na ×8 at 0.8444 0.5106 0.2383; neighbours 7 O at 2.25–3.03 Å
Na ×8 at 0.7798 0.9678 0.6771; neighbours 6 O at 2.30–2.93 Å
Na ×4 at 0.0000 0.0000 0.5000; neighbours 6 O at 2.37–2.54 Å
Na ×8 at 0.9469 0.4443 0.5798; neighbours 6 O at 2.32–2.95 Å
Na ×8 at 0.8794 0.0177 0.8522; neighbours 6 O at 2.27–2.83 Å
Nd ×4 at 0.0000 0.1020 0.2500; neighbours 8 O at 2.36–2.85 Å
Nd ×8 at 0.8241 0.4478 0.4858; neighbours 8 O at 2.31–2.88 Å
V ×8 at 0.1114 0.9635 0.8967; neighbours 4 O at 1.69–1.73 Å
V ×8 at 0.0574 0.4551 0.6520; neighbours 4 O at 1.70–1.73 Å
V ×8 at 0.7719 0.9867 0.3974; neighbours 4 O at 1.69–1.71 Å
O ×8 at 0.0227 0.6330 0.5834; neighbours 1 V at 1.70 Å, 3 Na at 2.43–2.51 Å, 1 Nd at 2.85 Å
O ×8 at 0.1138 0.5307 0.1202; neighbours 1 V at 1.71 Å, 2 Na at 2.31–2.54 Å, 1 Nd at 2.41 Å
O ×8 at 0.9461 0.9869 0.1245; neighbours 1 V at 1.72 Å, 2 Na at 2.37–2.47 Å, 1 Nd at 2.42 Å
O ×8 at 0.1238 0.3383 0.4151; neighbours 1 V at 1.73 Å, 1 Nd at 2.36 Å, 2 Na at 2.39–2.55 Å
O ×8 at 0.1423 0.9282 0.3055; neighbours 1 V at 1.69 Å, 3 Na at 2.31–2.43 Å
O ×8 at 0.7851 0.5193 0.6341; neighbours 1 V at 1.71 Å, 2 Na at 2.25–2.56 Å, 1 Nd at 2.42 Å
O ×8 at 0.6995 0.7165 0.1574; neighbours 1 V at 1.71 Å, 1 Nd at 2.47 Å, 4 Na at 2.55–2.93 Å
O ×8 at 0.7252 0.4608 0.4839; neighbours 1 V at 1.69 Å, 1 Na at 2.30 Å, 2 Nd at 2.72–2.88 Å
O ×8 at 0.0529 0.5732 0.7633; neighbours 1 V at 1.70 Å, 2 Na at 2.32–3.03 Å, 1 Nd at 2.38 Å
O ×8 at 0.1258 0.8737 0.4968; neighbours 1 V at 1.72 Å, 2 Na at 2.27–2.95 Å, 1 Nd at 2.31 Å
O ×8 at 0.7968 0.7195 0.3665; neighbours 1 V at 1.71 Å, 1 Nd at 2.38 Å, 3 Na at 2.53–2.83 Å
O ×8 at 0.0413 0.1541 0.6486; neighbours 1 V at 1.73 Å, 1 Nd at 2.36 Å, 2 Na at 2.43–2.54 Å
Volume 189.2 Å³ per formula unit, formation energy -865 kcal/mol

NaNdW2O8
Space group I-4 (No. 82), 24 atoms in the conventional cell
Cell: a = 5.266 Å, c = 11.358 Å
Na ×2 at 0.5000 0.0000 0.2500; neighbours 8 O at 2.47–2.52 Å
Nd ×2 at 0.0000 0.0000 0.5000; neighbours 8 O at 2.43–2.46 Å
W ×2 at 0.5000 0.5000 0.5000; neighbours 4 O at 1.79 Å
W ×2 at 0.5000 0.0000 0.7500; neighbours 4 O at 1.79 Å
O ×8 at 0.2594 0.6564 0.5839; neighbours 1 W at 1.79 Å, 1 Nd at 2.46 Å, 1 Na at 2.47 Å
O ×8 at 0.1481 0.7382 0.3383; neighbours 1 W at 1.79 Å, 1 Nd at 2.43 Å, 1 Na at 2.52 Å
Volume 157.5 Å³ per formula unit, formation energy -742 kcal/mol

NaNdS2
Space group I4_1/amd (No. 141), 16 atoms in the conventional cell, origin choice 2
Cell: a = 5.649 Å, c = 11.761 Å
Na ×4 at 0.0000 0.7500 0.6250; neighbours 6 S at 2.83–3.09 Å
Nd ×4 at 0.5000 0.7500 0.3750; neighbours 6 S at 2.79–2.83 Å
S ×8 at 0.5000 0.2500 0.8626; neighbours 3 Nd at 2.79–2.83 Å, 3 Na at 2.83–3.09 Å
Volume 93.8 Å³ per formula unit, formation energy -192 kcal/mol

Polymorphs of NaNdS2O8 (±8 kJ/mol)

A) P-1, 150.1 Å³ per formula unit, relative energy 0.4 kJ/mol; a = 6.281 Å, b = 6.894 Å, c = 7.066 Å, α = 98.9 °, β = 96.5 °, γ = 90.6 °
   Na: 7 O at 2.38–2.73 Å
   Nd: 9 O at 2.37–2.62 Å
   S: 4 O at 1.46–1.49 Å
   O: 1 S at 1.46–1.49 Å, 1 to 2 Nd at 2.37–2.62 Å, 0 to 1 Na at 2.38–2.73 Å
B) P-1, 142.2 Å³ per formula unit, relative energy 0.0 kJ/mol; a = 6.323 Å, b = 6.623 Å, c = 6.955 Å, α = 87.2 °, β = 88.3 °, γ = 77.8 °
   Na: 9 O at 2.39–2.98 Å
   Nd: 10 O at 2.46–2.67 Å
   S: 4 O at 1.46–1.49 Å
   O: 1 S at 1.46–1.49 Å, 0 to 2 Na at 2.39–2.98 Å, 1 to 2 Nd at 2.46–2.67 Å